Polymorphs of Mg6TiSb (computed, from a machine-learned potential, ±7 meV/atom)

1) Amm2, 170.9 Å³ per formula unit, energy above the lowest 12 meV/atom; a = 5.179 Å, b = 6.003 Å, c = 10.992 Å
   Mg (0.000, 0.248, 0.419): 8 Mg at 2.98–3.15 Å, 2 Ti at 3.11–3.15 Å, 2 Sb at 3.13 Å
   Mg (0.500, 0.758, 0.080): 8 Mg at 2.90–3.19 Å, 2 Ti at 3.13 Å, 2 Sb at 3.17 Å
   Mg (0.500, 0.000, 0.328): 10 Mg at 3.00–3.17 Å, 2 Ti at 3.12 Å
   Mg (0.500, 0.500, 0.333): 10 Mg at 3.00–3.19 Å, 2 Sb at 3.16 Å
   Ti (0.000, 0.000, 0.171): 2 Sb at 3.00 Å, 10 Mg at 3.11–3.15 Å
   Sb (0.000, 0.500, 0.169): 2 Ti at 3.00 Å, 10 Mg at 3.13–3.17 Å

2) Amm2, 170.8 Å³ per formula unit, energy above the lowest 0 meV/atom; a = 5.032 Å, b = 6.351 Å, c = 10.691 Å
   Mg (0.500, 0.758, 0.920): 8 Mg at 3.06–3.28 Å, 2 Ti at 3.09–3.13 Å, 2 Sb at 3.17 Å
   Mg (0.500, 0.500, 0.165): 10 Mg at 3.09–3.13 Å, 2 Ti at 3.18 Å
   Mg (0.000, 0.752, 0.083): 2 Sb at 3.03–3.18 Å, 8 Mg at 3.06–3.20 Å, 2 Ti at 3.11 Å
   Mg (0.000, 0.500, 0.332): 10 Mg at 3.09–3.11 Å, 2 Sb at 3.18 Å
   Ti (0.500, 0.500, 0.670): 2 Sb at 3.02 Å, 10 Mg at 3.09–3.18 Å
   Sb (0.000, 0.500, 0.826): 2 Ti at 3.02 Å, 10 Mg at 3.03–3.18 Å

---

Ti5MSb2, M = Mn, Fe, Co and Cu, space group I4/mcm (No. 140) (±1.2 kcal/mol per atom)

compound  a (Å)   c (Å)  volume per formula unit (Å³)  shortest distance from M (Å)  energy of formation (kcal/mol)
Ti5MnSb2  10.387  5.175  139.6                         2.59                          -87
Ti5FeSb2  10.381  5.125  138.1                         2.56                          -88
Ti5CoSb2  10.366  5.104  137.1                         2.55                          -95
Ti5CuSb2  10.384  5.129  138.3                         2.56                          -84

---

Crystal structures (±0.05 eV per atom)

Ti5CoSb3
Space group P6_3/mcm (No. 193), 18 atoms in the conventional cell
Cell: a = 8.112 Å, c = 5.437 Å
Ti ×6; neighbours 2 Co at 2.49 Å, 5 Sb at 2.77–2.92 Å, 10 Ti at 3.35–3.61 Å
Ti ×4; neighbours 8 Ti at 2.72–3.35 Å, 6 Sb at 2.86 Å
Co ×2; neighbours 6 Ti at 2.49 Å, 2 Co at 2.72 Å, 6 Sb at 3.43 Å
Sb ×6; neighbours 9 Ti at 2.77–2.92 Å, 2 Sb at 3.27 Å, 2 Co at 3.43 Å
Volume 154.9 Å³ per formula unit, formation energy −5.03 eV per formula unit

Pt2H28N9Br5O2
Space group P2_1/c (No. 14), 184 atoms in the conventional cell
Cell: a = 10.883 Å, b = 14.722 Å, c = 12.334 Å, β = 109.72 °
H ×4; neighbours 1 N at 1.03 Å
H ×4; neighbours 1 O at 0.97 Å
H ×4; neighbours 1 N at 1.02 Å
H ×4; neighbours 1 N at 1.03 Å
H ×4; neighbours 1 N at 1.02 Å
H ×4; neighbours 1 N at 1.03 Å
H ×4; neighbours 1 O at 0.97 Å
H ×4; neighbours 1 O at 0.97 Å
H ×4; neighbours 1 O at 0.97 Å
H ×4; neighbours 1 N at 1.02 Å
H ×4; neighbours 1 N at 1.03 Å
H ×4; neighbours 1 N at 1.02 Å
H ×4; neighbours 1 N at 1.02 Å
H ×4; neighbours 1 N at 1.03 Å
H ×4; neighbours 1 N at 1.03 Å
H ×4; neighbours 1 N at 1.02 Å
H ×4; neighbours 1 N at 1.03 Å
H ×4; neighbours 1 N at 1.02 Å
H ×4; neighbours 1 N at 1.02 Å
H ×4; neighbours 1 N at 1.02 Å
H ×4; neighbours 1 N at 1.03 Å
H ×4; neighbours 1 N at 1.02 Å
H ×4; neighbours 1 N at 1.02 Å
H ×4; neighbours 1 N at 1.02 Å
H ×4; neighbours 1 N at 1.02 Å
H ×4; neighbours 1 N at 1.02 Å
H ×4; neighbours 1 N at 1.02 Å
H ×4; neighbours 1 N at 1.02 Å
Pt ×4; neighbours 6 N at 2.04–2.06 Å
Pt ×4; neighbours 6 N at 2.04–2.06 Å
Br ×4
Br ×4
Br ×4
Br ×4
Br ×4
N ×4; neighbours 3 H at 1.02 Å, 1 Pt at 2.05 Å
N ×4; neighbours 3 H at 1.02 Å, 1 Pt at 2.06 Å
N ×4; neighbours 3 H at 1.02 Å, 1 Pt at 2.05 Å
N ×4; neighbours 3 H at 1.02 Å, 1 Pt at 2.06 Å
N ×4; neighbours 3 H at 1.02 Å, 1 Pt at 2.05 Å
N ×4; neighbours 2 H at 1.02 Å, 2 Pt at 2.04 Å
N ×4; neighbours 3 H at 1.02 Å, 1 Pt at 2.05 Å
N ×4; neighbours 2 H at 1.02 Å, 2 Pt at 2.04 Å
N ×4; neighbours 2 H at 1.02 Å, 2 Pt at 2.05 Å
O ×4; neighbours 2 H at 0.97 Å
O ×4; neighbours 2 H at 0.97 Å
Volume 465.1 Å³ per formula unit, formation energy −21.91 eV per formula unit

---

Crystal structures (±0.03 eV/atom)

### Ti2SbP3O12
Space group R3c (No. 161), 108 atoms in the conventional cell
Cell: a = 8.671 Å, c = 22.092 Å
Ti ×6 at 0.0000 0.0000 0.8536; neighbours 6 O at 2.03–2.05 Å
Ti ×6 at 0.6667 0.3333 0.9872; neighbours 6 O at 1.93–2.15 Å
Sb ×6 at 0.3333 0.6667 0.6845; neighbours 3 O at 2.06 Å
P ×18 at 0.0392 0.3749 0.9153; neighbours 4 O at 1.50–1.60 Å
O ×18 at 0.1859 0.2136 0.6908; neighbours 1 P at 1.52 Å, 1 Ti at 1.93 Å
O ×18 at 0.0127 0.1889 0.9125; neighbours 1 P at 1.51 Å, 1 Ti at 2.05 Å
O ×18 at 0.8458 0.3547 0.9164; neighbours 1 P at 1.60 Å, 1 Sb at 2.06 Å, 1 Ti at 2.15 Å
O ×18 at 0.9995 0.8001 0.8058; neighbours 1 P at 1.50 Å, 1 Ti at 2.03 Å
Volume 239.7 Å³ per formula unit, formation energy -2.561 eV/atom

---

### TiSb3P6O24
Space group P1 (No. 1), 34 atoms in the conventional cell
Cell: a = 8.275 Å, b = 8.293 Å, c = 8.785 Å, α = 61.95 °, β = 62.02 °, γ = 60.18 °
Ti ×1 at 0.1442 0.1427 0.5660; neighbours 6 O at 1.99–2.04 Å
Sb ×1 at 0.8523 0.8523 0.4442; neighbours 6 O at 1.94–1.95 Å
Sb ×1 at 0.6424 0.6408 0.0744; neighbours 6 O at 1.92 Å
Sb ×1 at 0.3553 0.3585 0.9296; neighbours 6 O at 1.93 Å
P ×1 at 0.9628 0.5345 0.2531; neighbours 4 O at 1.48–1.55 Å
P ×1 at 0.5342 0.2488 0.2545; neighbours 4 O at 1.49–1.54 Å
P ×1 at 0.2519 0.9610 0.2546; neighbours 4 O at 1.49–1.55 Å
P ×1 at 0.7430 0.0390 0.7479; neighbours 4 O at 1.49–1.55 Å
P ×1 at 0.4692 0.7446 0.7483; neighbours 4 O at 1.48–1.55 Å
P ×1 at 0.0349 0.4697 0.7505; neighbours 4 O at 1.48–1.55 Å
O ×1 at 0.8930 0.5015 0.9344; neighbours 1 P at 1.54 Å, 1 Sb at 1.93 Å
O ×1 at 0.6734 0.8904 0.9264; neighbours 1 P at 1.53 Å, 1 Sb at 1.93 Å
O ×1 at 0.9853 0.6832 0.2942; neighbours 1 P at 1.55 Å, 1 Sb at 1.94 Å
O ×1 at 0.5125 0.6655 0.9275; neighbours 1 P at 1.54 Å, 1 Sb at 1.92 Å
O ×1 at 0.7602 0.6319 0.2242; neighbours 1 P at 1.55 Å, 1 Sb at 1.93 Å
O ×1 at 0.9808 0.3412 0.3945; neighbours 1 P at 1.48 Å, 1 Ti at 2.04 Å
O ×1 at 0.6886 0.0403 0.2886; neighbours 1 P at 1.54 Å, 1 Sb at 1.94 Å
O ×1 at 0.6243 0.3870 0.2296; neighbours 1 P at 1.54 Å, 1 Sb at 1.93 Å
O ×1 at 0.3851 0.7612 0.2212; neighbours 1 P at 1.54 Å, 1 Sb at 1.93 Å
O ×1 at 0.7139 0.0250 0.5935; neighbours 1 P at 1.55 Å, 1 Sb at 1.95 Å
O ×1 at 0.9483 0.0118 0.7126; neighbours 1 P at 1.49 Å, 1 Ti at 1.99 Å
O ×1 at 0.6662 0.7175 0.5933; neighbours 1 P at 1.55 Å, 1 Sb at 1.94 Å
O ×1 at 0.3436 0.2721 0.4018; neighbours 1 P at 1.49 Å, 1 Ti at 2.01 Å
O ×1 at 0.0406 0.9830 0.2931; neighbours 1 P at 1.55 Å, 1 Sb at 1.94 Å
O ×1 at 0.2854 0.9708 0.4016; neighbours 1 P at 1.49 Å, 1 Ti at 2.04 Å
O ×1 at 0.6014 0.2412 0.7665; neighbours 1 P at 1.53 Å, 1 Sb at 1.94 Å
O ×1 at 0.3911 0.6028 0.7629; neighbours 1 P at 1.53 Å, 1 Sb at 1.93 Å
O ×1 at 0.3283 0.9488 0.7185; neighbours 1 P at 1.48 Å, 1 Ti at 2.04 Å
O ×1 at 0.0161 0.6722 0.6026; neighbours 1 P at 1.55 Å, 1 Sb at 1.95 Å
O ×1 at 0.2402 0.3897 0.7656; neighbours 1 P at 1.53 Å, 1 Sb at 1.93 Å
O ×1 at 0.5153 0.2909 0.0719; neighbours 1 P at 1.54 Å, 1 Sb at 1.95 Å
O ×1 at 0.0035 0.3353 0.7095; neighbours 1 P at 1.48 Å, 1 Ti at 2.04 Å
O ×1 at 0.2901 0.1235 0.0735; neighbours 1 P at 1.54 Å, 1 Sb at 1.94 Å
O ×1 at 0.1229 0.5211 0.0693; neighbours 1 P at 1.55 Å, 1 Sb at 1.95 Å
Volume 439.3 Å³ per formula unit, formation energy -2.273 eV/atom

---

Crystal structures (±5 kJ/mol per atom)

### NiTi3Sb2P6O24
Space group R3 (No. 146), 108 atoms in the conventional cell
Cell: a = 8.538 Å, c = 22.341 Å
Ti ×3 at 0.3333 0.6667 0.8113; neighbours 6 O at 2.02–2.04 Å
Ti ×3 at 0.6667 0.3333 0.6781; neighbours 6 O at 1.81–2.11 Å
Ti ×3 at 0.6667 0.3333 0.9818; neighbours 6 O at 1.99–2.05 Å
Ni ×3 at 0.0000 0.0000 0.8448; neighbours 6 O at 1.95–2.19 Å
Sb ×3 at 0.0000 0.0000 0.9788; neighbours 3 O at 2.03 Å
Sb ×3 at 0.6667 0.3333 0.8136; neighbours 3 O at 2.05 Å
P ×9 at 0.9926 0.2845 0.7529; neighbours 4 O at 1.50–1.63 Å
P ×9 at 0.6285 0.9583 0.9168; neighbours 4 O at 1.49–1.58 Å
O ×9 at 0.3197 0.4727 0.9735; neighbours 1 P at 1.56 Å, 1 Ti at 1.81 Å
O ×9 at 0.1689 0.4625 0.7565; neighbours 1 P at 1.51 Å, 1 Ti at 2.02 Å
O ×9 at 0.9370 0.1686 0.8081; neighbours 1 P at 1.50 Å, 1 Ni at 1.95 Å
O ×9 at 0.8378 0.3416 0.7479; neighbours 1 P at 1.63 Å, 1 Sb at 2.05 Å, 1 Ti at 2.11 Å
O ×9 at 0.5229 0.8760 0.8610; neighbours 1 P at 1.49 Å, 1 Ti at 2.04 Å
O ×9 at 0.8049 0.9426 0.9170; neighbours 1 P at 1.58 Å, 1 Sb at 2.03 Å, 1 Ni at 2.19 Å
O ×9 at 0.6788 0.1523 0.9244; neighbours 1 P at 1.50 Å, 1 Ti at 2.05 Å
O ×9 at 0.2071 0.0147 0.6945; neighbours 1 P at 1.51 Å, 1 Ti at 1.99 Å
Volume 470.1 Å³ per formula unit, formation energy −8529 kJ/mol
Same arrangement of atoms: CrTi3Sb2P6O24

---

### GdH9P2O10
Space group P2_1/c (No. 14), 88 atoms in the conventional cell
Cell: a = 7.169 Å, b = 11.463 Å, c = 12.269 Å, β = 125.70 °
Gd ×4 at 0.5215 0.7546 0.7603; neighbours 8 O at 2.32–2.57 Å
P ×4 at 0.0600 0.9283 0.4685; neighbours 3 O at 1.52 Å, 1 P at 2.19 Å
P ×4 at 0.6062 0.0767 0.0266; neighbours 3 O at 1.50–1.55 Å, 1 P at 2.16 Å
H ×4 at 0.0170 0.7651 0.0644; neighbours 1 O at 0.97 Å
H ×4 at 0.3681 0.2303 0.4408; neighbours 1 O at 0.97 Å
H ×4 at 0.9273 0.0070 0.2257; neighbours 1 O at 1.04 Å
H ×4 at 0.3328 0.9209 0.3635; neighbours 1 O at 0.97 Å
H ×4 at 0.0901 0.0652 0.1268; neighbours 1 O at 0.97 Å
H ×4 at 0.4551 0.0186 0.6180; neighbours 1 O at 0.98 Å
H ×4 at 0.7129 0.9948 0.8712; neighbours 1 O at 0.97 Å
H ×4 at 0.0270 0.7753 0.1922; neighbours 1 O at 0.97 Å
H ×4 at 0.2309 0.1235 0.3580; neighbours 1 O at 0.97 Å
O ×4 at 0.4612 0.6672 0.4139; neighbours 1 P at 1.50 Å, 1 Gd at 2.34 Å
O ×4 at 0.1152 0.3297 0.0850; neighbours 1 P at 1.52 Å, 1 Gd at 2.36 Å
O ×4 at 0.1430 0.5337 0.3723; neighbours 1 H at 1.04 Å, 1 P at 1.55 Å
O ×4 at 0.9108 0.4767 0.1369; neighbours 1 P at 1.53 Å
O ×4 at 0.1138 0.7933 0.1566; neighbours 2 H at 0.97 Å, 1 Gd at 2.47 Å
O ×4 at 0.2704 0.2023 0.3486; neighbours 2 H at 0.97 Å, 1 Gd at 2.57 Å
O ×4 at 0.4184 0.8866 0.0994; neighbours 1 P at 1.51 Å, 1 Gd at 2.32 Å
O ×4 at 0.7056 0.1064 0.4053; neighbours 1 P at 1.53 Å, 1 Gd at 2.34 Å
O ×4 at 0.4758 0.9053 0.3736; neighbours 2 H at 0.97 Å, 1 Gd at 2.44 Å
O ×4 at 0.2334 0.0801 0.1374; neighbours 2 H at 0.97 Å, 1 Gd at 2.38 Å
Volume 204.7 Å³ per formula unit, formation energy −3833 kJ/mol

---

### CuIn5Se8
Space group P-42m (No. 111), 14 atoms in the conventional cell
Cell: a = 5.731 Å, c = 11.437 Å
In ×4 at 0.0000 0.5000 0.7614; neighbours 4 Se at 2.54–2.64 Å
In ×1 at 0.0000 0.0000 0.5000; neighbours 4 Se at 2.59 Å
Cu ×1 at 0.5000 0.5000 0.0000; neighbours 4 Se at 2.45 Å
Se ×4 at 0.2751 0.2751 0.6149; neighbours 3 In at 2.59–2.64 Å
Se ×4 at 0.2367 0.2367 0.1049; neighbours 1 Cu at 2.45 Å, 2 In at 2.54 Å
Volume 375.6 Å³ per formula unit, formation energy −871 kJ/mol
Same arrangement of atoms: CuGa5Te8

---

### Mg3La2H48N12O60
Space group R-3 (No. 148), 375 atoms in the conventional cell
Cell: a = 11.013 Å, c = 33.653 Å
La ×6 at 0.6667 0.3333 0.0842; neighbours 12 O at 2.62–2.68 Å
Mg ×3 at 0.0000 0.0000 0.0000; neighbours 6 O at 2.06 Å
Mg ×6 at 0.3333 0.6667 0.2365; neighbours 6 O at 2.06 Å
H ×18 at 0.8579 0.4557 0.2738; neighbours 1 O at 0.98 Å
H ×18 at 0.9014 0.5627 0.3092; neighbours 1 O at 0.97 Å
H ×18 at 0.2618 0.4283 0.2732; neighbours 1 O at 0.97 Å
H ×18 at 0.3833 0.5440 0.2985; neighbours 1 O at 0.97 Å
H ×18 at 0.1723 0.4591 0.1827; neighbours 1 O at 0.96 Å
H ×18 at 0.0758 0.4706 0.2148; neighbours 1 O at 0.98 Å
H ×18 at 0.8631 0.2910 0.2304; neighbours 1 O at 0.97 Å
H ×18 at 0.8662 0.4072 0.2039; neighbours 1 O at 0.97 Å
N ×18 at 0.9123 0.5464 0.0322; neighbours 3 O at 1.23–1.27 Å
N ×18 at 0.8805 0.2933 0.1324; neighbours 3 O at 1.22–1.27 Å
O ×18 at 0.7875 0.5068 0.0226; neighbours 1 N at 1.26 Å, 1 La at 2.68 Å
O ×18 at 0.0123 0.6345 0.0131; neighbours 1 N at 1.23 Å
O ×18 at 0.9304 0.4900 0.0628; neighbours 1 N at 1.27 Å, 1 La at 2.63 Å
O ×18 at 0.8440 0.3806 0.1430; neighbours 1 N at 1.27 Å, 1 La at 2.64 Å
O ×18 at 0.9694 0.2799 0.1503; neighbours 1 N at 1.22 Å
O ×18 at 0.8201 0.2202 0.1019; neighbours 1 N at 1.27 Å, 1 La at 2.62 Å
O ×18 at 0.8243 0.4794 0.2977; neighbours 2 H at 0.97 Å, 1 Mg at 2.06 Å
O ×18 at 0.3456 0.5206 0.2718; neighbours 2 H at 0.97 Å, 1 Mg at 2.06 Å
O ×18 at 0.4801 0.6496 0.2028; neighbours 2 H at 0.96–0.98 Å, 1 Mg at 2.06 Å
O ×18 at 0.8973 0.3913 0.2293; neighbours 2 H at 0.97 Å
Volume 1178.2 Å³ per formula unit, formation energy −13132 kJ/mol

---

### CeZrO4
Space group R-3m (No. 166), 18 atoms in the conventional cell
Cell: a = 3.720 Å, c = 17.900 Å
Ce ×3 at 0.6667 0.3333 0.8333; neighbours 8 O at 2.30–2.32 Å
Zr ×3 at 0.3333 0.6667 0.6667; neighbours 8 O at 2.16–2.25 Å
O ×6 at 0.6667 0.3333 0.9632; neighbours 3 Zr at 2.25 Å, 1 Ce at 2.32 Å
O ×6 at 0.3333 0.6667 0.7875; neighbours 1 Zr at 2.16 Å, 3 Ce at 2.30 Å
Volume 71.5 Å³ per formula unit, formation energy −2170 kJ/mol
Same arrangement of atoms: CdUO4, TiVH4, BaSrI4, BaCaI4

---

### Li2Cr3H4P4O16
Space group P2_1/c (No. 14), 58 atoms in the conventional cell
Cell: a = 8.779 Å, b = 8.156 Å, c = 9.094 Å, β = 105.10 °
Li ×4 at 0.0445 0.3372 0.4876; neighbours 4 O at 1.95–2.35 Å
Cr ×2 at 0.5000 0.5000 0.5000; neighbours 6 O at 2.03–2.52 Å
Cr ×4 at 0.6335 0.1521 0.5008; neighbours 5 O at 2.00–2.38 Å
P ×4 at 0.1605 0.5766 0.2697; neighbours 4 O at 1.49–1.62 Å
P ×4 at 0.6387 0.8192 0.3030; neighbours 4 O at 1.50–1.60 Å
H ×4 at 0.1209 0.9835 0.2748; neighbours 1 O at 0.98 Å
H ×4 at 0.2843 0.0335 0.2619; neighbours 1 O at 0.98 Å
O ×4 at 0.3193 0.6362 0.3747; neighbours 1 P at 1.55 Å, 2 Cr at 2.03–2.05 Å
O ×4 at 0.2308 0.9870 0.3342; neighbours 2 H at 0.98 Å, 1 Cr at 2.01 Å
O ×4 at 0.5636 0.9447 0.3846; neighbours 1 P at 1.51 Å, 2 Cr at 2.00–2.38 Å
O ×4 at 0.0430 0.5432 0.3614; neighbours 1 P at 1.51 Å, 2 Li at 1.99–2.03 Å
O ×4 at 0.4694 0.2996 0.3590; neighbours 1 P at 1.54 Å, 2 Cr at 2.05 Å
O ×4 at 0.6855 0.6600 0.3846; neighbours 1 P at 1.50 Å, 1 Li at 2.35 Å, 1 Cr at 2.52 Å
O ×4 at 0.8932 0.1802 0.3693; neighbours 1 P at 1.49 Å, 1 Li at 1.95 Å
O ×4 at 0.2000 0.3952 0.2175; neighbours 2 P at 1.60–1.62 Å
Volume 314.3 Å³ per formula unit, formation energy −6034 kJ/mol